Crystal structure (calculated, ±0.7 kcal/mol per atom)

MgIn2Fe2O6
Space group Cm (No. 8), 22 atoms in the conventional cell
Cell: a = 5.653 Å, b = 3.258 Å, c = 14.590 Å, β = 97.36 °
Mg ×2 at 0.2120 0.0000 0.3535
In ×2 at 0.4442 0.5000 0.5420
In ×2 at 0.0848 0.0000 0.9679
Fe ×2 at 0.3480 0.0000 0.7553
Fe ×2 at 0.3200 0.5000 0.1748
O ×2 at 0.0139 0.0000 0.7522
O ×2 at 0.3618 0.5000 0.3011
O ×2 at 0.0820 0.5000 0.4543
O ×2 at 0.3950 0.0000 0.8981
O ×2 at 0.2774 0.5000 0.0462
O ×2 at 0.2994 0.0000 0.6087
Volume 133.2 Å³ per formula unit, formation energy -474 kcal/mol